# Polymorphs of Li2TiB2O6 (calculated, machine-learned potential, ±1.7 kcal/mol)

a) P-1, 115.6 Å³ per formula unit, energy above the lowest 6.5 kcal/mol
   Li: 4 O at 1.80–2.06 Å
   Ti: 5 O at 1.83–2.14 Å
   B: 3 O at 1.31–1.41 Å
   O: 1 B at 1.31–1.41 Å, 0 to 1 Ti at 1.83–2.14 Å, 1 to 2 Li at 1.80–2.06 Å

b) P1, 106.7 Å³ per formula unit, energy above the lowest 2.1 kcal/mol
   Li: 4 to 5 O at 1.89–2.35 Å
   Ti: 6 O at 1.81–2.33 Å
   B: 3 O at 1.35–1.40 Å
   O: 1 B at 1.35–1.40 Å, 1 Ti at 1.81–2.33 Å, 0 to 4 Li at 1.89–2.35 Å

c) P2_1/c, 113.0 Å³ per formula unit, energy above the lowest 0.0 kcal/mol
   Li: 4 to 5 O at 1.92–2.22 Å
   Ti: 5 O at 1.81–2.02 Å
   B: 3 O at 1.33–1.40 Å
   O: 1 B at 1.33–1.40 Å, 0 to 1 Ti at 1.81–2.02 Å, 0 to 3 Li at 1.92–2.22 Å


# Polymorphs of Mg14TiB (±10 kJ/mol)

a) P1, 347.1 Å³ per formula unit, energy above the lowest 0.0 kJ/mol
   Mg: 8 to 11 Mg at 2.84–3.51 Å, 0 to 1 B at 2.41–2.58 Å, 0 to 2 Ti at 2.92–3.62 Å
   Ti: 1 B at 2.14 Å, 12 Mg at 2.92–3.62 Å
   B: 1 Ti at 2.14 Å, 6 Mg at 2.41–2.58 Å
b) P-6m2, 331.6 Å³ per formula unit, energy above the lowest 124.3 kJ/mol
   Mg: 10 to 12 Mg at 2.94–3.30 Å, 0 to 2 Ti at 3.08–3.12 Å
   Ti: 12 Mg at 3.08–3.12 Å


# Polymorphs of Mg6TiBO8

A) Amm2, 150.8 Å³ per formula unit, energy above the lowest 0.0 kJ/mol; a = 8.830 Å, b = 5.981 Å, c = 5.711 Å
   Mg: 6 O at 2.00–2.37 Å
   Ti: 6 O at 1.96–2.54 Å
   B: 2 O at 1.43 Å
   O: 2 to 6 Mg at 2.00–2.37 Å, 0 to 2 Ti at 1.96–2.54 Å, 0 to 1 B at 1.43 Å
B) Amm2, 152.8 Å³ per formula unit, energy above the lowest 28.7 kJ/mol; a = 8.668 Å, b = 6.032 Å, c = 5.843 Å
   Mg: 6 O at 2.00–2.52 Å
   Ti: 6 O at 1.92–2.11 Å
   B: 2 O at 1.42 Å
   O: 0 to 2 Ti at 1.92–2.11 Å, 4 to 6 Mg at 2.00–2.52 Å, 0 to 1 B at 1.42 Å


# Crystal structures (±3 kJ/mol per atom)

### Li3VB2O6
Space group P2_1/c (No. 14), 48 atoms in the conventional cell
Cell: a = 5.149 Å, b = 8.497 Å, c = 10.769 Å, β = 116.06 °
Li ×4 at 0.0312 0.9508 0.1542
Li ×4 at 0.9348 0.6400 0.1192
Li ×4 at 0.4425 0.9629 0.6264
V ×4 at 0.5156 0.2905 0.6240
B ×4 at 0.9632 0.3116 0.1196
B ×4 at 0.4653 0.6476 0.6323
O ×4 at 0.3321 0.3139 0.4131
O ×4 at 0.8075 0.6463 0.9049
O ×4 at 0.2408 0.9192 0.3825
O ×4 at 0.5940 0.9949 0.8465
O ×4 at 0.6872 0.2626 0.8368
O ×4 at 0.0910 0.6601 0.3527
Volume 105.8 Å³ per formula unit, formation energy -2999 kJ/mol

### Li3V3B2O10
Space group P2_1/c (No. 14), 36 atoms in the conventional cell
Cell: a = 2.937 Å, b = 9.222 Å, c = 11.787 Å, β = 90.59 °
Li ×2 at 0.5000 0.0000 0.0000
Li ×4 at 0.4875 0.0114 0.2795
V ×2 at 0.0000 0.0000 0.5000
V ×4 at 0.0625 0.7692 0.1150
B ×4 at 0.9988 0.7641 0.8615
O ×4 at 0.5030 0.8827 0.1475
O ×4 at 0.5078 0.8778 0.5688
O ×4 at 0.9938 0.8849 0.3629
O ×4 at 0.0157 0.8355 0.7589
O ×4 at 0.9877 0.8444 0.9602
Volume 159.6 Å³ per formula unit, formation energy -4441 kJ/mol

### LiVBO4
Space group Pnma (No. 62), 28 atoms in the conventional cell
Cell: a = 9.737 Å, b = 5.954 Å, c = 4.314 Å
Li ×4 at 0.2755 0.2500 0.9740
V ×4 at 0.5000 0.5000 0.5000
B ×4 at 0.4184 0.7500 0.9060
O ×4 at 0.4356 0.2500 0.2479
O ×4 at 0.4238 0.7500 0.2359
O ×8 at 0.3564 0.9531 0.7665
Volume 62.5 Å³ per formula unit, formation energy -1680 kJ/mol


# Polymorphs of VBO4 (±0.9 kcal/mol)

a) P2_1/c, 72.5 Å³ per formula unit, relative energy 1.0 kcal/mol; a = 5.369 Å, b = 5.009 Å, c = 11.010 Å, β = 101.7 °
   V: 5 O at 1.58–2.03 Å
   B: 3 O at 1.35–1.38 Å
   O: 0 to 1 B at 1.35–1.38 Å, 1 to 2 V at 1.58–2.03 Å
b) I-4, 81.7 Å³ per formula unit, relative energy 0.0 kcal/mol; a = 4.758 Å, c = 7.216 Å
   V: 4 O at 1.70 Å
   B: 4 O at 1.46 Å
   O: 1 B at 1.46 Å, 1 V at 1.70 Å
c) P-1, 69.2 Å³ per formula unit, relative energy 2.3 kcal/mol; a = 7.795 Å, b = 7.797 Å, c = 8.110 Å, α = 116.3 °, β = 105.8 °, γ = 93.8 °
   V: 4 to 5 O at 1.69–2.73 Å
   B: 4 O at 1.44–1.50 Å
   O: 1 B at 1.44–1.50 Å, 1 to 2 V at 1.69–2.73 Å


# Polymorphs of Mg14VB (±2 kcal/mol)

a) P1, 346.8 Å³ per formula unit, energy above the lowest 0.0 kcal/mol; a = 6.034 Å, b = 6.503 Å, c = 9.217 Å, α = 89.9 °, β = 90.0 °, γ = 73.5 °
   Mg: 9 to 11 Mg at 2.86–3.51 Å, 0 to 1 B at 2.28–2.67 Å, 0 to 2 V at 2.76–3.40 Å
   V: 1 B at 1.97 Å, 11 Mg at 2.76–3.40 Å
   B: 1 V at 1.97 Å, 6 Mg at 2.28–2.67 Å

b) P-6m2, 328.1 Å³ per formula unit, energy above the lowest 26.7 kcal/mol; a = 6.220 Å, c = 9.794 Å
   Mg: 10 to 12 Mg at 2.95–3.27 Å, 0 to 2 V at 3.06–3.11 Å
   V: 12 Mg at 3.06–3.11 Å


# Polymorphs of Mg6VB (±5 kJ/mol)

A) Amm2, 157.1 Å³ per formula unit, relative energy 41.5 kJ/mol; a = 3.332 Å, b = 9.228 Å, c = 10.219 Å
   Mg (0.000, 0.165, 0.619): 2 B at 2.55 Å, 1 V at 2.86 Å, 10 Mg at 3.05–3.52 Å
   Mg (0.000, 0.000, 0.341): 10 Mg at 2.94–3.33 Å
   Mg (0.500, 0.261, 0.369): 1 B at 2.60 Å, 2 V at 2.77 Å, 9 Mg at 2.94–3.33 Å
   Mg (0.500, 0.000, 0.093): 2 V at 2.94 Å, 10 Mg at 3.03–3.52 Å
   V (0.000, 0.000, 0.856): 2 B at 2.08 Å, 8 Mg at 2.77–2.94 Å, 2 V at 3.33 Å
   B (0.500, 0.000, 0.735): 2 V at 2.08 Å, 6 Mg at 2.55–2.60 Å
B) C2/m, 151.2 Å³ per formula unit, relative energy 0.0 kJ/mol; a = 10.199 Å, b = 3.261 Å, c = 18.335 Å, β = 97.4 °
   Mg (0.368, 0.500, 0.535): 12 Mg at 3.04–3.26 Å
   Mg (0.434, 0.500, 0.113): 2 B at 2.47 Å, 1 V at 2.76 Å, 10 Mg at 3.06–3.26 Å
   Mg (0.717, 0.500, 0.194): 2 B at 2.68 Å, 9 Mg at 2.97–3.31 Å, 3 V at 3.06–3.14 Å
   Mg (0.402, 0.000, 0.390): 2 V at 2.92 Å, 10 Mg at 2.98–3.26 Å
   Mg (0.672, 0.000, 0.324): 1 B at 2.47 Å, 3 V at 2.87–3.18 Å, 9 Mg at 2.97–3.26 Å
   Mg (0.355, 0.000, 0.963): 12 Mg at 3.09–3.31 Å
   V (0.452, 0.500, 0.265): 2 B at 2.06 Å, 9 Mg at 2.76–3.18 Å, 2 V at 3.26 Å
   B (0.514, 0.000, 0.210): 2 V at 2.06 Å, 5 Mg at 2.47–2.68 Å


# Polymorphs of Li3V3B2O10 (±7 meV/atom)

A) Pmc2_1, 162.5 Å³ per formula unit, energy above the lowest 0 meV/atom
   Li: 6 O at 1.88–2.27 Å
   V: 6 O at 1.64–2.13 Å
   B: 3 O at 1.30–1.43 Å
   O: 0 to 3 V at 1.64–2.13 Å, 0 to 4 Li at 1.88–2.27 Å, 0 to 1 B at 1.30–1.43 Å
B) P1, 164.0 Å³ per formula unit, energy above the lowest 26 meV/atom
   Li: 6 O at 1.91–2.35 Å
   V: 6 O at 1.64–2.12 Å
   B: 3 O at 1.30–1.42 Å
   O: 0 to 3 V at 1.64–2.12 Å, 0 to 4 Li at 1.91–2.35 Å, 0 to 1 B at 1.30–1.42 Å
C) P2_1/c, 159.6 Å³ per formula unit, energy above the lowest 0 meV/atom
   Li: 6 O at 1.96–2.13 Å
   V: 6 O at 1.71–2.18 Å, 1 to 2 V at 2.83 Å
   B: 3 O at 1.37 Å
   O: 1 to 4 V at 1.71–2.18 Å, 1 to 2 Li at 1.96–2.13 Å, 0 to 1 B at 1.37 Å
D) P1, 161.8 Å³ per formula unit, energy above the lowest 9 meV/atom
   Li: 6 O at 1.86–2.42 Å
   V: 6 O at 1.63–2.15 Å
   B: 3 O at 1.33–1.51 Å
   O: 0 to 3 V at 1.63–2.15 Å, 0 to 4 Li at 1.86–2.42 Å, 0 to 1 B at 1.33–1.51 Å


# Crystal structures (±0.05 eV/atom)

### Li3VB2O6
Space group P-1 (No. 2), 24 atoms in the conventional cell
Cell: a = 5.057 Å, b = 5.788 Å, c = 7.705 Å, α = 80.33 °, β = 89.01 °, γ = 88.83 °
Li ×2 at 0.1733 0.8160 0.8949; neighbours 4 O at 1.84–2.09 Å
Li ×2 at 0.3424 0.9900 0.2439; neighbours 5 O at 1.93–2.32 Å
Li ×2 at 0.3423 0.7428 0.5866; neighbours 4 O at 1.91–1.99 Å
V ×2 at 0.1529 0.5051 0.2449; neighbours 5 O at 1.88–2.16 Å
B ×2 at 0.1560 0.1754 0.5830; neighbours 3 O at 1.34–1.40 Å
B ×2 at 0.3393 0.3466 0.9223; neighbours 3 O at 1.37–1.39 Å
O ×2 at 0.1061 0.7595 0.3907; neighbours 1 B at 1.39 Å, 2 Li at 1.93–2.00 Å, 1 V at 2.00 Å
O ×2 at 0.2215 0.5067 0.7899; neighbours 1 B at 1.39 Å, 1 V at 1.92 Å, 2 Li at 1.99–2.09 Å
O ×2 at 0.1974 0.2521 0.0691; neighbours 1 B at 1.37 Å, 2 Li at 1.93–1.99 Å, 1 V at 2.16 Å
O ×2 at 0.2799 0.2707 0.4238; neighbours 1 B at 1.40 Å, 1 V at 1.88 Å, 2 Li at 1.91–2.32 Å
O ×2 at 0.2876 0.0149 0.6978; neighbours 1 B at 1.34 Å, 3 Li at 1.84–1.93 Å
O ×2 at 0.3942 0.7035 0.0951; neighbours 1 B at 1.38 Å, 1 V at 1.92 Å, 2 Li at 1.93–2.18 Å
Volume 111.1 Å³ per formula unit, formation energy -2.569 eV/atom

---

### TiB
Space group F-43m (No. 216), 8 atoms in the conventional cell
Cell: a = 4.955 Å
Ti ×4 at 0.7500 0.7500 0.7500; neighbours 4 B at 2.15 Å, 12 Ti at 3.50 Å
B ×4 at 0.5000 0.0000 0.0000; neighbours 4 Ti at 2.15 Å
Volume 30.4 Å³ per formula unit, formation energy 0.818 eV/atom
Same arrangement of atoms: ScP

---

### Li2AgAsF6
Space group Fm-3m (No. 225), 40 atoms in the conventional cell
Cell: a = 8.685 Å
Li ×8 at 0.7500 0.2500 0.7500
Ag ×4 at 0.0000 0.0000 0.0000; neighbours 6 F at 2.33 Å
As ×4 at 0.5000 0.0000 0.0000; neighbours 6 F at 2.01 Å
F ×24 at 0.2315 0.5000 0.0000; neighbours 1 As at 2.01 Å, 1 Ag at 2.33 Å
Volume 163.8 Å³ per formula unit, formation energy -1.873 eV/atom
Same arrangement of atoms: NaLi2VF6

---

### LiCuAl2
Space group Fm-3m (No. 225), 16 atoms in the conventional cell
Cell: a = 6.011 Å
Li ×4 at 0.5000 0.5000 0.0000; neighbours 8 Al at 2.60 Å, 6 Cu at 3.01 Å
Al ×8 at 0.2500 0.7500 0.2500; neighbours 4 Li at 2.60 Å, 4 Cu at 2.60 Å, 6 Al at 3.01 Å
Cu ×4 at 0.5000 0.0000 0.0000; neighbours 8 Al at 2.60 Å, 6 Li at 3.01 Å
Volume 54.3 Å³ per formula unit, formation energy -0.174 eV/atom
Same arrangement of atoms: CaPuRh2, Ho2IrPd, Pm2IrAg, Pd2CuIn

---

### Li2Mn3B3O9
Space group P-1 (No. 2), 34 atoms in the conventional cell
Cell: a = 5.072 Å, b = 5.759 Å, c = 13.189 Å, α = 96.10 °, β = 91.05 °, γ = 112.26 °
Li ×2 at 0.8148 0.4709 0.1287; neighbours 4 O at 1.92–1.95 Å
Li ×2 at 0.4749 0.7777 0.4619; neighbours 4 O at 1.88–2.00 Å
Mn ×2 at 0.3636 0.5102 0.2562; neighbours 5 O at 1.91–2.04 Å
Mn ×2 at 0.0110 0.8394 0.5926; neighbours 5 O at 2.07–2.20 Å
Mn ×2 at 0.6749 0.1586 0.9179; neighbours 5 O at 2.04–2.27 Å
B ×2 at 0.2450 0.2919 0.0371; neighbours 3 O at 1.35–1.40 Å
B ×2 at 0.9094 0.6176 0.3630; neighbours 3 O at 1.36–1.40 Å
B ×2 at 0.5738 0.9529 0.6924; neighbours 3 O at 1.36–1.39 Å
O ×2 at 0.4763 0.2225 0.0525; neighbours 1 B at 1.39 Å, 1 Li at 1.94 Å, 2 Mn at 2.12 Å
O ×2 at 0.1436 0.5521 0.3799; neighbours 1 B at 1.40 Å, 1 Li at 1.91 Å, 2 Mn at 2.04–2.16 Å
O ×2 at 0.7579 0.5401 0.2715; neighbours 1 B at 1.36 Å, 1 Li at 1.93 Å, 1 Mn at 1.95 Å
O ×2 at 0.4404 0.8976 0.5970; neighbours 1 B at 1.36 Å, 2 Li at 1.88–2.00 Å, 1 Mn at 2.07 Å
O ×2 at 0.1824 0.4364 0.1181; neighbours 1 B at 1.40 Å, 1 Li at 1.95 Å, 2 Mn at 1.95–2.27 Å
O ×2 at 0.8446 0.7654 0.4399; neighbours 1 B at 1.38 Å, 1 Li at 1.93 Å, 2 Mn at 2.10–2.20 Å
O ×2 at 0.5559 0.1417 0.7620; neighbours 1 B at 1.38 Å, 2 Mn at 1.93–2.11 Å
O ×2 at 0.7552 0.8337 0.7176; neighbours 1 B at 1.39 Å, 2 Mn at 1.91–2.11 Å
O ×2 at 0.8995 0.7584 0.0546; neighbours 1 B at 1.35 Å, 1 Li at 1.92 Å, 1 Mn at 2.04 Å
Volume 176.9 Å³ per formula unit, formation energy -2.413 eV/atom

---

### BaCu13
Space group Fm-3c (No. 226), 112 atoms in the conventional cell
Cell: a = 11.662 Å
Ba ×8 at 0.2500 0.7500 0.7500; neighbours 24 Cu at 3.41 Å
Cu ×8 at 0.5000 0.5000 0.0000; neighbours 12 Cu at 2.49 Å
Cu ×96 at 0.0000 0.1149 0.8205; neighbours 10 Cu at 2.49–2.68 Å, 2 Ba at 3.41 Å
Volume 198.3 Å³ per formula unit, formation energy -0.009 eV/atom
Same arrangement of atoms: Be13Sm, RbCd13, NaZn13, Be13Hf

---

### Na14Mg5Hf3P12O48
Space group P1 (No. 1), 246 atoms in the conventional cell
Cell: a = 8.920 Å, b = 15.430 Å, c = 21.596 Å, α = 89.84 °, β = 89.87 °, γ = 89.91 °
Na: neighbours 6 to 9 O at 2.25–3.05 Å
Hf: neighbours 6 O at 1.97–2.13 Å
Mg: neighbours 6 O at 1.97–2.22 Å
P: neighbours 4 O at 1.49–1.58 Å
O: neighbours 1 P at 1.49–1.58 Å, 0 to 1 Mg at 1.97–2.22 Å, 0 to 3 Na at 2.25–3.05 Å, 0 to 1 Hf at 1.97–2.13 Å
Volume 990.7 Å³ per formula unit, formation energy -2.837 eV/atom

---

### Li2Co3FeO8
Space group R3m (No. 160), 42 atoms in the conventional cell
Cell: a = 5.645 Å, c = 13.923 Å
Li ×3 at 0.3333 0.6667 0.7890; neighbours 4 O at 1.90–1.97 Å
Li ×3 at 0.6667 0.3333 0.8324; neighbours 6 O at 1.99–2.01 Å
Fe ×3 at 0.0000 0.0000 0.8817; neighbours 4 O at 1.85–1.95 Å
Co ×9 at 0.8299 0.6597 0.6687; neighbours 6 O at 1.82–1.95 Å
O ×3 at 0.3333 0.6667 0.9302; neighbours 3 Co at 1.88 Å, 1 Li at 1.97 Å
O ×9 at 0.5125 0.4875 0.7364; neighbours 2 Co at 1.82 Å, 2 Li at 1.90–2.01 Å
O ×9 at 0.8212 0.6423 0.9255; neighbours 1 Fe at 1.85 Å, 2 Co at 1.92 Å, 1 Li at 1.99 Å
O ×3 at 0.0000 0.0000 0.7415; neighbours 3 Co at 1.95 Å, 1 Fe at 1.95 Å
Volume 128.1 Å³ per formula unit, formation energy -1.494 eV/atom
Same arrangement of atoms: Li2MnCr3O8, CuAl2Cr3S8, Li2Co3SnO8, Li2ZnTi3O8